# Crystal structure (calculated, from a machine-learned potential, ±1.2 kcal/mol per atom)

Ni3ZnB2
Space group C2/m (No. 12), 24 atoms in the conventional cell
Cell: a = 9.472 Å, b = 2.876 Å, c = 8.382 Å, β = 101.12 °
Zn ×4; neighbours 1 B at 2.41 Å, 7 Ni at 2.54–2.62 Å, 5 Zn at 2.58–2.88 Å
Ni ×4; neighbours 3 B at 2.02–2.05 Å, 8 Ni at 2.53–2.88 Å, 3 Zn at 2.54–2.55 Å
Ni ×4; neighbours 4 B at 2.10 Å, 7 Ni at 2.53–2.98 Å, 4 Zn at 2.60–2.62 Å
Ni ×4; neighbours 7 B at 2.13–2.24 Å, 10 Ni at 2.53–2.98 Å
B ×4; neighbours 1 B at 1.83 Å, 7 Ni at 2.02–2.24 Å, 1 Zn at 2.41 Å
B ×4; neighbours 2 B at 1.83 Å, 7 Ni at 2.05–2.17 Å
Volume 56.0 Å³ per formula unit, formation energy −39 kcal/mol